# Relaxed crystal structure (calculated, ±0.05 eV/atom)

Fe3N
Space group P6_322 (No. 182), 8 atoms in the conventional cell
Cell: a = 4.643 Å, c = 4.323 Å
Fe ×6 at 0.6744 0.6744 0.0000; neighbours 2 N at 1.90 Å, 6 Fe at 2.62–2.64 Å
N ×2 at 0.6667 0.3333 0.2500; neighbours 6 Fe at 1.90 Å
Volume 40.4 Å³ per formula unit, formation energy -0.007 eV/atom